## Crystal structures (calculated, machine-learned potential, ±5 kJ/mol per atom)

SmFe10Mo2N
Space group C2/m (No. 12), 28 atoms in the conventional cell
Cell: a = 12.488 Å, b = 4.470 Å, c = 8.770 Å, β = 130.51 °
Sm ×2; neighbours 2 N at 2.23 Å, 18 Fe at 2.84–4.11 Å, 2 Mo at 3.56 Å
Fe ×4; neighbours 1 N at 1.98 Å, 10 Fe at 2.41–3.27 Å, 2 Mo at 2.46–2.96 Å, 2 Sm at 2.99 Å
Fe ×4; neighbours 1 N at 1.92 Å, 9 Fe at 2.38–3.39 Å, 2 Mo at 2.80 Å, 2 Sm at 2.95 Å
Fe ×4; neighbours 10 Fe at 2.39–3.39 Å, 3 Mo at 2.61–2.76 Å, 1 Sm at 3.11 Å
Fe ×4; neighbours 11 Fe at 2.41–3.27 Å, 1 Mo at 2.45 Å, 3 Sm at 2.84–4.11 Å
Fe ×4; neighbours 9 Fe at 2.38–3.15 Å, 4 Mo at 2.71–3.00 Å, 1 Sm at 3.34 Å
Mo ×4; neighbours 12 Fe at 2.45–3.00 Å, 1 Mo at 2.55 Å, 1 Sm at 3.56 Å
N ×2; neighbours 4 Fe at 1.92–1.98 Å, 2 Sm at 2.23 Å
Volume 186.1 Å³ per formula unit, formation energy 142 kJ/mol

TmFe10Mo2N
Space group Immm (No. 71), 28 atoms in the conventional cell
Cell: a = 4.757 Å, b = 8.607 Å, c = 8.673 Å
Tm ×2; neighbours 2 N at 2.38 Å, 18 Fe at 3.05–3.28 Å, 2 Mo at 3.10 Å
Fe ×4; neighbours 1 N at 1.91 Å, 8 Fe at 2.47–2.70 Å, 2 Mo at 2.71 Å, 2 Tm at 3.05 Å
Fe ×4; neighbours 1 N at 1.91 Å, 8 Fe at 2.48–2.70 Å, 2 Mo at 2.66 Å, 2 Tm at 3.05 Å
Fe ×8; neighbours 8 Fe at 2.38–2.63 Å, 2 Mo at 2.65 Å, 2 Tm at 3.28 Å
Fe ×4; neighbours 9 Fe at 2.45–2.69 Å, 4 Mo at 2.93 Å, 1 Tm at 3.11 Å
Mo ×4; neighbours 1 Mo at 2.41 Å, 12 Fe at 2.65–2.93 Å, 1 Tm at 3.10 Å
N ×2; neighbours 4 Fe at 1.91 Å, 2 Tm at 2.38 Å
Volume 177.6 Å³ per formula unit, formation energy -124 kJ/mol

NaFe2Mo2O10
Space group P-1 (No. 2), 15 atoms in the conventional cell
Cell: a = 5.604 Å, b = 5.755 Å, c = 7.693 Å, α = 110.34 °, β = 92.05 °, γ = 118.03 °
Na ×1; neighbours 6 O at 2.34–2.66 Å
Fe ×1; neighbours 6 O at 1.76–2.08 Å
Fe ×1; neighbours 6 O at 1.90–2.09 Å
Mo ×2; neighbours 4 O at 1.70–1.87 Å
O ×2; neighbours 1 Mo at 1.87 Å, 2 Fe at 2.02–2.06 Å
O ×2; neighbours 1 Mo at 1.77 Å, 1 Fe at 2.08 Å, 1 Na at 2.34 Å
O ×2; neighbours 1 Mo at 1.77 Å, 1 Fe at 2.09 Å, 1 Na at 2.39 Å
O ×2; neighbours 1 Mo at 1.70 Å, 1 Na at 2.66 Å
O ×2; neighbours 2 Fe at 1.76–1.90 Å
Volume 199.3 Å³ per formula unit, formation energy -2509 kJ/mol

NaFe4Mo5O20
Space group P-1 (No. 2), 60 atoms in the conventional cell
Cell: a = 6.910 Å, b = 6.994 Å, c = 17.713 Å, α = 87.49 °, β = 87.77 °, γ = 79.21 °
Na ×2; neighbours 5 O at 2.26–2.76 Å
Fe ×2; neighbours 6 O at 2.05–2.14 Å
Fe ×2; neighbours 6 O at 1.95–2.08 Å
Fe ×2; neighbours 6 O at 2.04–2.12 Å
Fe ×2; neighbours 6 O at 2.02–2.18 Å
Mo ×2; neighbours 4 O at 1.72–1.83 Å
Mo ×2; neighbours 4 O at 1.74–1.80 Å
Mo ×2; neighbours 4 O at 1.73–1.82 Å
Mo ×2; neighbours 4 O at 1.73–1.80 Å
Mo ×2; neighbours 4 O at 1.74–1.81 Å
O ×2; neighbours 1 Mo at 1.81 Å, 2 Fe at 2.08–2.13 Å
O ×2; neighbours 1 Mo at 1.74 Å, 1 Fe at 2.05 Å
O ×2; neighbours 1 Mo at 1.80 Å, 2 Fe at 2.10–2.12 Å
O ×2; neighbours 1 Mo at 1.75 Å, 1 Fe at 2.09 Å, 1 Na at 2.76 Å
O ×2; neighbours 1 Mo at 1.75 Å, 1 Fe at 2.09 Å
O ×2; neighbours 1 Mo at 1.76 Å, 1 Fe at 2.07 Å
O ×2; neighbours 1 Mo at 1.80 Å, 1 Fe at 2.02 Å, 1 Na at 2.34 Å
O ×2; neighbours 1 Mo at 1.82 Å, 2 Fe at 2.00–2.11 Å
O ×2; neighbours 1 Mo at 1.73 Å, 1 Fe at 2.10 Å
O ×2; neighbours 1 Mo at 1.76 Å, 1 Fe at 1.99 Å
O ×2; neighbours 1 Mo at 1.78 Å, 1 Fe at 1.95 Å
O ×2; neighbours 1 Mo at 1.74 Å, 1 Fe at 2.07 Å
O ×2; neighbours 1 Mo at 1.78 Å, 1 Fe at 2.08 Å, 1 Na at 2.35 Å
O ×2; neighbours 1 Mo at 1.72 Å, 1 Na at 2.26 Å
O ×2; neighbours 1 Mo at 1.73 Å, 1 Fe at 2.06 Å
O ×2; neighbours 1 Mo at 1.74 Å, 1 Fe at 2.04 Å
O ×2; neighbours 1 Mo at 1.79 Å, 1 Fe at 1.99 Å
O ×2; neighbours 1 Mo at 1.83 Å, 2 Fe at 2.08–2.18 Å, 1 Na at 2.53 Å
O ×2; neighbours 1 Mo at 1.75 Å, 1 Fe at 2.02 Å
O ×2; neighbours 1 Mo at 1.78 Å, 2 Fe at 2.08–2.14 Å
Volume 419.8 Å³ per formula unit, formation energy -5498 kJ/mol

Na3Fe2Mo3O12
Space group C2/c (No. 15), 80 atoms in the conventional cell
Cell: a = 12.155 Å, b = 13.443 Å, c = 7.159 Å, β = 114.08 °
Na ×4; neighbours 6 O at 2.46–2.69 Å
Na ×4; neighbours 6 O at 2.30–2.43 Å
Na ×4; neighbours 6 O at 2.37–2.63 Å
Fe ×8; neighbours 6 O at 2.00–2.25 Å
Mo ×8; neighbours 4 O at 1.73–1.79 Å
Mo ×4; neighbours 4 O at 1.83 Å
O ×8; neighbours 1 Mo at 1.84 Å, 1 Fe at 2.02 Å, 2 Na at 2.43–2.69 Å
O ×8; neighbours 1 Mo at 1.73 Å, 3 Na at 2.37–2.63 Å
O ×8; neighbours 1 Mo at 1.76 Å, 1 Fe at 2.11 Å, 1 Na at 2.30 Å
O ×8; neighbours 1 Mo at 1.78 Å, 1 Fe at 2.20 Å, 2 Na at 2.46–2.50 Å
O ×8; neighbours 1 Mo at 1.83 Å, 1 Fe at 2.00 Å, 1 Na at 2.41 Å
O ×8; neighbours 1 Mo at 1.79 Å, 2 Fe at 2.19–2.25 Å
Volume 267.0 Å³ per formula unit, formation energy -3758 kJ/mol

NaSr9Fe5Mo5O30
Space group C2 (No. 5), 100 atoms in the conventional cell
Cell: a = 7.804 Å, b = 39.465 Å, c = 5.518 Å, β = 134.99 °
Na ×2; neighbours 12 O at 2.65–2.99 Å
Sr ×2; neighbours 12 O at 2.64–2.96 Å
Sr ×2; neighbours 12 O at 2.59–3.01 Å
Sr ×2; neighbours 12 O at 2.60–2.97 Å
Sr ×2; neighbours 12 O at 2.58–2.98 Å
Sr ×2; neighbours 12 O at 2.59–2.95 Å
Sr ×2; neighbours 12 O at 2.60–2.96 Å
Sr ×2; neighbours 12 O at 2.57–3.00 Å
Sr ×2; neighbours 12 O at 2.59–2.96 Å
Sr ×2; neighbours 12 O at 2.56–2.98 Å
Fe ×2; neighbours 6 O at 1.87–2.15 Å
Fe ×2; neighbours 6 O at 1.90–2.04 Å
Fe ×2; neighbours 6 O at 2.00–2.01 Å
Fe ×2; neighbours 6 O at 2.01–2.02 Å
Fe ×2; neighbours 6 O at 1.91–2.09 Å
Mo ×2; neighbours 6 O at 1.91–2.00 Å
Mo ×2; neighbours 6 O at 1.90–1.95 Å
Mo ×2; neighbours 6 O at 1.93–1.95 Å
Mo ×2; neighbours 6 O at 1.89–2.05 Å
Mo ×2; neighbours 6 O at 1.91–1.99 Å
O ×2; neighbours 2 Fe at 1.87–1.90 Å, 2 Na at 2.76 Å, 2 Sr at 2.76 Å
O ×4; neighbours 1 Mo at 1.93 Å, 1 Fe at 2.01 Å, 3 Sr at 2.58–2.87 Å, 1 Na at 2.95 Å
O ×4; neighbours 1 Mo at 1.91 Å, 1 Fe at 2.02 Å, 3 Sr at 2.59–2.91 Å, 1 Na at 2.65 Å
O ×2; neighbours 1 Mo at 1.92 Å, 1 Fe at 2.00 Å, 4 Sr at 2.76 Å
O ×2; neighbours 2 Mo at 1.91–2.00 Å, 2 Sr at 2.76 Å, 2 Na at 2.76 Å
O ×4; neighbours 1 Mo at 1.93 Å, 1 Fe at 2.01 Å, 4 Sr at 2.60–2.98 Å
O ×4; neighbours 1 Mo at 1.93 Å, 1 Fe at 2.01 Å, 4 Sr at 2.60–3.01 Å
O ×2; neighbours 1 Mo at 1.95 Å, 1 Fe at 2.01 Å, 4 Sr at 2.76 Å
O ×2; neighbours 1 Mo at 1.90 Å, 1 Fe at 2.15 Å, 4 Sr at 2.76 Å
O ×4; neighbours 1 Mo at 1.93 Å, 1 Fe at 2.01 Å, 4 Sr at 2.61–2.96 Å
O ×4; neighbours 1 Mo at 1.93 Å, 1 Fe at 2.01 Å, 4 Sr at 2.61–2.96 Å
O ×2; neighbours 1 Mo at 1.93 Å, 1 Fe at 2.09 Å, 4 Sr at 2.76 Å
O ×2; neighbours 1 Mo at 1.95 Å, 1 Fe at 2.01 Å, 4 Sr at 2.76 Å
O ×4; neighbours 1 Mo at 1.92 Å, 1 Fe at 2.02 Å, 4 Sr at 2.59–3.00 Å
O ×4; neighbours 1 Mo at 1.92 Å, 1 Fe at 2.01 Å, 4 Sr at 2.59–2.98 Å
O ×2; neighbours 2 Mo at 1.99–2.05 Å, 4 Sr at 2.76 Å
O ×2; neighbours 1 Mo at 1.91 Å, 1 Fe at 2.02 Å, 4 Sr at 2.76 Å
O ×4; neighbours 1 Mo at 1.89 Å, 1 Fe at 2.04 Å, 3 Sr at 2.57–2.96 Å, 1 Na at 2.65 Å
O ×4; neighbours 1 Mo at 1.91 Å, 1 Fe at 2.03 Å, 3 Sr at 2.56–2.91 Å, 1 Na at 2.99 Å
O ×2; neighbours 2 Fe at 1.91–1.98 Å, 4 Sr at 2.76 Å
Volume 601.0 Å³ per formula unit, formation energy -12186 kJ/mol

Nb2MoFe
Space group P4/mmm (No. 123), 4 atoms in the conventional cell
Cell: a = 4.427 Å, c = 3.165 Å
Nb ×2; neighbours 4 Mo at 2.72 Å, 4 Fe at 2.72 Å, 6 Nb at 3.13–3.16 Å
Fe ×1; neighbours 8 Nb at 2.72 Å, 4 Mo at 3.13 Å, 2 Fe at 3.16 Å
Mo ×1; neighbours 8 Nb at 2.72 Å, 4 Fe at 3.13 Å, 2 Mo at 3.16 Å
Volume 62.0 Å³ per formula unit, formation energy -26 kJ/mol
Same arrangement of atoms: Hf2VIr, Mg2PdCu, LiCuAg2, MgHfCu2

Sr9NdFe5Mo5O30
Space group P1 (No. 1), 50 atoms in the conventional cell
Cell: a = 5.544 Å, b = 9.579 Å, c = 12.418 Å, α = 97.38 °, β = 102.59 °, γ = 106.61 °
Sr ×1; neighbours 12 O at 2.55–3.03 Å
Sr ×1; neighbours 12 O at 2.50–3.02 Å
Sr ×1; neighbours 12 O at 2.50–3.06 Å
Sr ×1; neighbours 12 O at 2.54–3.14 Å
Sr ×1; neighbours 12 O at 2.55–3.10 Å
Sr ×1; neighbours 12 O at 2.51–3.09 Å
Sr ×1; neighbours 12 O at 2.55–3.26 Å
Sr ×1; neighbours 12 O at 2.54–3.06 Å
Sr ×1; neighbours 12 O at 2.50–3.06 Å
Nd ×1; neighbours 12 O at 2.37–3.12 Å
Fe ×1; neighbours 6 O at 1.93–2.09 Å
Fe ×1; neighbours 6 O at 1.99–2.06 Å
Fe ×1; neighbours 6 O at 1.94–2.04 Å
Fe ×1; neighbours 6 O at 1.93–2.06 Å
Fe ×1; neighbours 6 O at 1.96–2.03 Å
Mo ×1; neighbours 6 O at 1.93–1.99 Å
Mo ×1; neighbours 6 O at 1.93–1.96 Å
Mo ×1; neighbours 6 O at 1.93–1.98 Å
Mo ×1; neighbours 6 O at 1.90–1.96 Å
Mo ×1; neighbours 6 O at 1.92–1.97 Å
O ×1; neighbours 2 Fe at 1.93–1.96 Å, 4 Sr at 2.58–2.96 Å
O ×1; neighbours 1 Mo at 1.94 Å, 1 Fe at 1.99 Å, 4 Sr at 2.63–3.03 Å
O ×1; neighbours 1 Mo at 1.93 Å, 1 Fe at 2.02 Å, 4 Sr at 2.62–2.92 Å
O ×1; neighbours 1 Mo at 1.95 Å, 1 Fe at 2.06 Å, 2 Nd at 2.45–3.10 Å, 2 Sr at 2.65–2.89 Å
O ×1; neighbours 2 Mo at 1.97 Å, 4 Sr at 2.65–2.98 Å
O ×1; neighbours 1 Mo at 1.93 Å, 1 Fe at 2.00 Å, 4 Sr at 2.55–2.99 Å
O ×1; neighbours 1 Mo at 1.93 Å, 1 Fe at 2.01 Å, 4 Sr at 2.55–3.06 Å
O ×1; neighbours 1 Mo at 1.95 Å, 1 Fe at 2.03 Å, 3 Sr at 2.50–3.14 Å, 1 Nd at 2.68 Å
O ×1; neighbours 1 Mo at 1.94 Å, 1 Fe at 2.03 Å, 3 Sr at 2.50–3.10 Å, 1 Nd at 2.86 Å
O ×1; neighbours 1 Mo at 1.93 Å, 1 Fe at 2.03 Å, 4 Sr at 2.54–2.98 Å
O ×1; neighbours 2 Mo at 1.96 Å, 4 Sr at 2.73–3.00 Å
O ×1; neighbours 1 Mo at 1.95 Å, 1 Fe at 2.01 Å, 4 Sr at 2.63–2.93 Å
O ×1; neighbours 1 Mo at 1.94 Å, 1 Fe at 2.03 Å, 3 Sr at 2.55–2.99 Å, 1 Nd at 3.12 Å
O ×1; neighbours 2 Fe at 1.95–2.02 Å, 1 Nd at 2.37 Å, 3 Sr at 2.59–3.03 Å
O ×1; neighbours 1 Mo at 1.93 Å, 1 Fe at 2.01 Å, 4 Sr at 2.63–2.92 Å
O ×1; neighbours 2 Mo at 1.98 Å, 4 Sr at 2.65–2.90 Å
O ×1; neighbours 1 Mo at 1.90 Å, 1 Fe at 2.09 Å, 4 Sr at 2.60–2.95 Å
O ×1; neighbours 1 Mo at 1.92 Å, 1 Fe at 2.00 Å, 3 Sr at 2.62–2.93 Å, 1 Nd at 3.10 Å
O ×1; neighbours 2 Fe at 1.94–2.00 Å, 1 Nd at 2.39 Å, 3 Sr at 2.61–2.95 Å
O ×1; neighbours 1 Mo at 1.96 Å, 1 Fe at 1.98 Å, 4 Sr at 2.65–2.93 Å
O ×1; neighbours 1 Mo at 1.94 Å, 1 Fe at 2.00 Å, 4 Sr at 2.61–2.91 Å
O ×1; neighbours 1 Mo at 1.94 Å, 1 Fe at 2.03 Å, 4 Sr at 2.62–2.98 Å
O ×1; neighbours 1 Mo at 1.93 Å, 1 Fe at 2.04 Å, 3 Sr at 2.60–3.02 Å, 1 Nd at 2.92 Å
O ×1; neighbours 1 Mo at 1.95 Å, 1 Fe at 2.04 Å, 1 Nd at 2.52 Å, 3 Sr at 2.63–3.06 Å
O ×1; neighbours 1 Mo at 1.94 Å, 1 Fe at 2.02 Å, 4 Sr at 2.60–2.91 Å
O ×1; neighbours 2 Mo at 1.96 Å, 4 Sr at 2.58–3.01 Å
O ×1; neighbours 1 Mo at 1.94 Å, 1 Fe at 2.02 Å, 4 Sr at 2.54–3.09 Å
O ×1; neighbours 1 Mo at 1.96 Å, 1 Fe at 2.06 Å, 1 Nd at 2.49 Å, 3 Sr at 2.83–3.26 Å
O ×1; neighbours 1 Mo at 1.93 Å, 1 Fe at 2.02 Å, 4 Sr at 2.50–3.06 Å
O ×1; neighbours 2 Fe at 1.93–1.96 Å, 3 Sr at 2.51–2.69 Å, 1 Nd at 2.86 Å
Volume 603.8 Å³ per formula unit, formation energy -12574 kJ/mol